Mixtures of solids and their lowest-energy products at 0 K (computed)

Ac2S3 + Pt: no products of lower energy found
Sb2Se3 + WSe2: no products of lower energy found
In2O3 + Tl2O3: no products of lower energy found
3 TcF4 + 2 W = 3 Tc + 2 WF6   -6.68 ± 0.3 eV
3 Tl2O + 7 Tb2O3 = 6 Tl + 2 Tb7O12   -0.24 ± 0.8 eV
NdBr3 + PBr5: no products of lower energy found
Co2S3 + 2 PuS2 = 2 CoS2 + Pu2S3   -0.46 ± 0.3 eV
BiI3 + SrI2: no products of lower energy found
ReO2 + TiO2: no products of lower energy found
Sc2S3 + 2 Ho = Sc + 2 HoS + ScS   -2.19 ± 0.2 eV

---

P3N5 + Si3N4: no products of lower energy found
TbN + Ho ⟶ Tb + HoN   -4 ± 6 kcal/mol
PdI2 + Mg ⟶ Pd + MgI2   -69 ± 1.8 kcal/mol
CdF2 + Ni: no products of lower energy found
IrS2 + SnS2: no products of lower energy found
SrF2 + EuF3: no products of lower energy found
ZnBr2 + EuBr2: no products of lower energy found
CdBr2 + Nb: no products of lower energy found
Er2O3 + Mn: no products of lower energy found
3 HgTe + 5 Tb2Te3 ⟶ 3 Hg + 2 Tb5Te9   -1 ± 30 kcal/mol

---

IrBr3 + CaBr2: no products of lower energy found
2 PtCl2 + AsCl5 = AsCl3 + 2 PtCl3   −1.04 ± 0.09 eV
YCl3 + Mo: no products of lower energy found
CaS + WS2: no products of lower energy found
CoBr2 + Mn = Co + MnBr2   −1.87 ± 0.08 eV
9 SbCl5 + 15 Fe = 4 Sb + 15 FeCl2 + 5 SbCl3   −30.22 ± 0.8 eV

---

3 CF4 + 4 Al = 3 C + 4 AlF3   -3171 ± 40 kJ/mol
Li2Te + 2 Cs = 2 Li + Cs2Te   -7 ± 18 kJ/mol
3 SbCl5 + 5 Ac = 3 Sb + 5 AcCl3   -4138 ± 40 kJ/mol
WCl6 + 3 Mn = W + 3 MnCl2   -870 ± 19 kJ/mol
3 MnO2 + 2 CaO = Ca2Mn3O8   -183 ± 20 kJ/mol
FeBr3 + Ag = AgBr + FeBr2   -75 ± 10 kJ/mol
3 ZrO2 + 4 Tm = 3 Zr + 2 Tm2O3   -502 ± 20 kJ/mol
2 YbCl3 + Tm = TmCl2 + 2 YbCl2   -406 ± 17 kJ/mol